## Crystal structures (computed, from a machine-learned potential, ±0.03 eV/atom)

### MoW2Te4Se2
Space group P3m1 (No. 156), 9 atoms in the conventional cell
Cell: a = 3.427 Å, c = 30.270 Å
Te ×1 at 0.3333 0.6667 0.4038; neighbours 3 Mo at 2.70 Å
Te ×1 at 0.6667 0.3333 0.5157; neighbours 3 W at 2.70 Å
Te ×1 at 0.6667 0.3333 0.6373; neighbours 3 W at 2.70 Å
Te ×1 at 0.3333 0.6667 0.2824; neighbours 3 Mo at 2.70 Å
Mo ×1 at 0.6667 0.3333 0.3431; neighbours 6 Te at 2.70 Å, 6 Mo at 3.43 Å
W ×1 at 0.3333 0.6667 0.1213; neighbours 6 Se at 2.56 Å
W ×1 at 0.3333 0.6667 0.5766; neighbours 6 Te at 2.70 Å, 6 W at 3.43 Å
Se ×1 at 0.6667 0.3333 0.0678; neighbours 3 W at 2.56 Å
Se ×1 at 0.6667 0.3333 0.1749; neighbours 3 W at 2.56 Å
Volume 307.8 Å³ per formula unit, formation energy -0.313 eV/atom
Same arrangement of atoms: MoW2Te4S2

---

### Mo3WTe4Se4
Space group P3m1 (No. 156), 12 atoms in the conventional cell
Cell: a = 3.392 Å, c = 36.188 Å
Te ×1 at 0.0000 0.0000 0.3342; neighbours 3 W at 2.70 Å
Te ×1 at 0.0000 0.0000 0.7054; neighbours 3 Mo at 2.69 Å
Te ×1 at 0.0000 0.0000 0.2316; neighbours 3 W at 2.70 Å
Te ×1 at 0.0000 0.0000 0.6033; neighbours 3 Mo at 2.69 Å
Mo ×1 at 0.0000 0.0000 0.0971; neighbours 6 Se at 2.55 Å
Mo ×1 at 0.0000 0.0000 0.4685; neighbours 6 Se at 2.55 Å
Mo ×1 at 0.3333 0.6667 0.6544; neighbours 6 Te at 2.69 Å, 6 Mo at 3.39 Å
W ×1 at 0.3333 0.6667 0.2829; neighbours 6 Te at 2.70 Å, 6 W at 3.39 Å
Se ×1 at 0.3333 0.6667 0.0521; neighbours 3 Mo at 2.55 Å
Se ×1 at 0.3333 0.6667 0.4235; neighbours 3 Mo at 2.55 Å
Se ×1 at 0.3333 0.6667 0.1421; neighbours 3 Mo at 2.55 Å
Se ×1 at 0.3333 0.6667 0.5136; neighbours 3 Mo at 2.55 Å
Volume 360.5 Å³ per formula unit, formation energy -0.448 eV/atom
Same arrangement of atoms: Mo3WTe4S4

---

### MoW3Te6Se2
Space group P3m1 (No. 156), 12 atoms in the conventional cell
Cell: a = 3.453 Å, c = 36.526 Å
Te ×1 at 0.6667 0.3333 0.7077; neighbours 3 W at 2.70 Å
Te ×1 at 0.0000 0.0000 0.0495; neighbours 3 W at 2.70 Å
Te ×1 at 0.0000 0.0000 0.4138; neighbours 3 W at 2.71 Å
Te ×1 at 0.0000 0.0000 0.1496; neighbours 3 W at 2.71 Å
Te ×1 at 0.0000 0.0000 0.5141; neighbours 3 W at 2.71 Å
Te ×1 at 0.6667 0.3333 0.6075; neighbours 3 W at 2.71 Å
Mo ×1 at 0.0000 0.0000 0.2818; neighbours 6 Se at 2.56 Å
W ×1 at 0.6667 0.3333 0.0995; neighbours 6 Te at 2.70 Å, 6 W at 3.45 Å
W ×1 at 0.6667 0.3333 0.4640; neighbours 6 Te at 2.71 Å, 6 W at 3.45 Å
W ×1 at 0.0000 0.0000 0.6576; neighbours 6 Te at 2.70 Å, 6 W at 3.45 Å
Se ×1 at 0.6667 0.3333 0.3258; neighbours 3 Mo at 2.56 Å
Se ×1 at 0.6667 0.3333 0.2377; neighbours 3 Mo at 2.56 Å
Volume 377.2 Å³ per formula unit, formation energy -0.247 eV/atom

---

### MoW3Te4Se4
Space group P3m1 (No. 156), 12 atoms in the conventional cell
Cell: a = 3.388 Å, c = 36.367 Å
Te ×1 at 0.3333 0.6667 0.3389; neighbours 3 W at 2.70 Å
Te ×1 at 0.6667 0.3333 0.0411; neighbours 3 Mo at 2.69 Å
Te ×1 at 0.6667 0.3333 0.1428; neighbours 3 Mo at 2.69 Å
Te ×1 at 0.3333 0.6667 0.2367; neighbours 3 W at 2.70 Å
Mo ×1 at 0.3333 0.6667 0.0919; neighbours 6 Te at 2.69 Å, 6 Mo at 3.39 Å
W ×1 at 0.3333 0.6667 0.4737; neighbours 6 Se at 2.55 Å
W ×1 at 0.6667 0.3333 0.2878; neighbours 6 Te at 2.70 Å, 6 W at 3.39 Å
W ×1 at 0.6667 0.3333 0.6495; neighbours 6 Se at 2.55 Å
Se ×1 at 0.3333 0.6667 0.6944; neighbours 3 W at 2.55 Å
Se ×1 at 0.6667 0.3333 0.4288; neighbours 3 W at 2.55 Å
Se ×1 at 0.6667 0.3333 0.5186; neighbours 3 W at 2.55 Å
Se ×1 at 0.3333 0.6667 0.6046; neighbours 3 W at 2.55 Å
Volume 361.5 Å³ per formula unit, formation energy -0.383 eV/atom

## Crystal structure

### Mo2WTe4Se2
Space group P3m1 (No. 156), 9 atoms in the conventional cell
Cell: a = 3.430 Å, c = 30.203 Å
Te ×1 at 0.0000 0.0000 0.4036; neighbours 3 W at 2.70 Å
Te ×1 at 0.3333 0.6667 0.5161; neighbours 3 Mo at 2.70 Å
Te ×1 at 0.3333 0.6667 0.6376; neighbours 3 Mo at 2.70 Å
Te ×1 at 0.0000 0.0000 0.2817; neighbours 3 W at 2.70 Å
Mo ×1 at 0.0000 0.0000 0.1215; neighbours 6 Se at 2.56 Å
Mo ×1 at 0.0000 0.0000 0.5769; neighbours 6 Te at 2.70 Å, 6 Mo at 3.43 Å
W ×1 at 0.3333 0.6667 0.3426; neighbours 6 Te at 2.70 Å, 6 W at 3.43 Å
Se ×1 at 0.3333 0.6667 0.0680; neighbours 3 Mo at 2.56 Å
Se ×1 at 0.3333 0.6667 0.1750; neighbours 3 Mo at 2.56 Å
Volume 307.7 Å³ per formula unit, formation energy -0.356 eV/atom
Same arrangement of atoms: Mo2WTe4S2